Relaxed crystal structures (calculated, from a machine-learned potential, ±0.03 eV per atom)

### Li7CoMn4O12
Space group P-1 (No. 2), 24 atoms in the conventional cell
Cell: a = 2.876 Å, b = 4.971 Å, c = 14.743 Å, α = 96.43 °, β = 94.21 °, γ = 103.71 °
Li ×2 at 0.2060 0.4201 0.9258; neighbours 6 O at 1.98–2.41 Å
Li ×2 at 0.5136 0.7693 0.2498; neighbours 6 O at 1.99–2.35 Å
Li ×2 at 0.1468 0.9059 0.4166; neighbours 6 O at 2.01–2.35 Å
Li ×1 at 0.5000 0.0000 0.0000; neighbours 6 O at 2.00–2.15 Å
Mn ×2 at 0.8483 0.8286 0.8400; neighbours 6 O at 1.77–2.04 Å
Mn ×2 at 0.8299 0.3361 0.3344; neighbours 6 O at 1.89–2.16 Å
Co ×1 at 0.5000 0.5000 0.5000; neighbours 6 O at 1.92–1.94 Å
O ×2 at 0.4643 0.0811 0.8699; neighbours 2 Mn at 1.90 Å, 4 Li at 1.99–2.41 Å
O ×2 at 0.1646 0.2955 0.0520; neighbours 1 Mn at 1.77 Å, 5 Li at 1.98–2.15 Å
O ×2 at 0.7849 0.4298 0.2087; neighbours 3 Mn at 1.96–1.99 Å, 3 Li at 2.07–2.35 Å
O ×2 at 0.5254 0.6168 0.3798; neighbours 2 Mn at 1.90–2.16 Å, 1 Co at 1.93 Å, 3 Li at 2.01–2.14 Å
O ×2 at 0.1234 0.7543 0.5405; neighbours 2 Co at 1.92–1.94 Å, 1 Mn at 1.95 Å, 3 Li at 2.05–2.35 Å
O ×2 at 0.8623 0.9406 0.7112; neighbours 3 Mn at 1.89–2.15 Å, 3 Li at 2.02–2.11 Å
Volume 202.4 Å³ per formula unit, formation energy -50.13 eV per formula unit

### Li7CoMn4O12
Space group P2/m (No. 10), 48 atoms in the conventional cell
Cell: a = 5.008 Å, b = 8.493 Å, c = 9.564 Å, β = 98.98 °
Li ×1 at 0.5000 0.5000 0.5000; neighbours 6 O at 2.01–2.12 Å
Li ×1 at 0.5000 0.0000 0.0000; neighbours 6 O at 2.05–2.08 Å
Li ×2 at 0.2446 0.0000 0.2450; neighbours 6 O at 2.01–2.23 Å
Li ×2 at 0.2613 0.5000 0.7395; neighbours 6 O at 2.01–2.22 Å
Li ×4 at 0.7502 0.8356 0.2523; neighbours 6 O at 2.00–2.21 Å
Li ×4 at 0.7461 0.3366 0.7461; neighbours 6 O at 2.03–2.24 Å
Mn ×2 at 0.0000 0.3335 0.5000; neighbours 6 O at 1.92 Å
Mn ×2 at 0.0000 0.8360 0.0000; neighbours 6 O at 1.89–1.93 Å, 1 Mn at 2.79 Å
Mn ×2 at 0.5000 0.1700 0.5000; neighbours 6 O at 1.90–2.12 Å
Mn ×2 at 0.5000 0.6708 0.0000; neighbours 6 O at 1.90–1.95 Å
Co ×1 at 0.0000 0.5000 0.0000; neighbours 6 O at 2.06–2.10 Å
Co ×1 at 0.0000 0.0000 0.5000; neighbours 6 O at 1.93–1.95 Å
O ×2 at 0.8972 0.5000 0.6159; neighbours 2 Mn at 1.92 Å, 4 Li at 2.01–2.12 Å
O ×2 at 0.8915 0.0000 0.1125; neighbours 2 Mn at 1.89 Å, 4 Li at 2.01–2.13 Å
O ×2 at 0.3640 0.0000 0.6083; neighbours 1 Co at 1.95 Å, 2 Mn at 1.96 Å, 3 Li at 2.07–2.23 Å
O ×2 at 0.3925 0.5000 0.1148; neighbours 2 Mn at 1.95 Å, 3 Li at 2.05–2.11 Å, 1 Co at 2.10 Å
O ×4 at 0.8961 0.8321 0.6168; neighbours 2 Mn at 1.92–2.12 Å, 1 Co at 1.93 Å, 3 Li at 2.00–2.14 Å
O ×4 at 0.8542 0.3214 0.1120; neighbours 2 Mn at 1.92 Å, 3 Li at 2.02–2.24 Å, 1 Co at 2.06 Å
O ×4 at 0.3537 0.8226 0.1128; neighbours 2 Mn at 1.90–1.93 Å, 4 Li at 2.03–2.21 Å
O ×4 at 0.3555 0.3261 0.6100; neighbours 2 Mn at 1.90–1.92 Å, 4 Li at 2.01–2.18 Å
Volume 200.9 Å³ per formula unit, formation energy -50.61 eV per formula unit

* * *

Li4Co2MnO7
Space group Cm (No. 8), 56 atoms in the conventional cell
Cell: a = 12.359 Å, b = 2.826 Å, c = 14.086 Å, β = 110.78 °
Li ×2; neighbours 6 O at 1.98–2.19 Å
Li ×2; neighbours 6 O at 2.01–2.27 Å
Li ×2; neighbours 6 O at 1.95–2.15 Å
Li ×2; neighbours 6 O at 2.07 Å
Li ×2; neighbours 6 O at 1.90–2.25 Å
Li ×2; neighbours 6 O at 2.03–2.28 Å
Li ×2; neighbours 6 O at 2.06–2.24 Å
Li ×2; neighbours 6 O at 2.03–2.05 Å
Mn ×2; neighbours 6 O at 1.88–1.92 Å
Mn ×2; neighbours 6 O at 1.88–1.93 Å
Co ×2; neighbours 6 O at 2.02–2.11 Å
Co ×2; neighbours 6 O at 1.81–2.01 Å
Co ×2; neighbours 6 O at 1.81–1.97 Å
Co ×2; neighbours 6 O at 1.88–1.95 Å
O ×2; neighbours 2 Mn at 1.91 Å, 3 Li at 1.98–2.27 Å, 1 Co at 2.10 Å
O ×2; neighbours 1 Mn at 1.88 Å, 2 Co at 2.02 Å, 3 Li at 2.04–2.15 Å
O ×2; neighbours 2 Mn at 1.91 Å, 1 Co at 2.01 Å, 3 Li at 2.08–2.28 Å
O ×2; neighbours 1 Mn at 1.92 Å, 2 Co at 1.95 Å, 3 Li at 2.07–2.11 Å
O ×2; neighbours 3 Co at 1.88–1.95 Å, 3 Li at 2.07–2.12 Å
O ×2; neighbours 2 Co at 1.88 Å, 4 Li at 2.05–2.07 Å
O ×2; neighbours 1 Co at 1.81 Å, 5 Li at 1.90–2.07 Å
O ×2; neighbours 1 Mn at 1.88 Å, 2 Co at 2.05 Å, 3 Li at 2.07–2.08 Å
O ×2; neighbours 2 Mn at 1.93 Å, 3 Li at 2.01–2.19 Å, 1 Co at 2.11 Å
O ×2; neighbours 1 Mn at 1.91 Å, 2 Co at 1.97 Å, 3 Li at 2.05–2.08 Å
O ×2; neighbours 2 Mn at 1.92 Å, 1 Co at 1.94 Å, 3 Li at 2.08–2.25 Å
O ×2; neighbours 3 Co at 1.89–1.97 Å, 3 Li at 2.07–2.24 Å
O ×2; neighbours 1 Co at 1.81 Å, 5 Li at 1.95–2.05 Å
O ×2; neighbours 2 Co at 1.88 Å, 4 Li at 2.03–2.06 Å
Volume 115.0 Å³ per formula unit, formation energy -25.86 eV per formula unit

---

Li4Co2MnO7
Space group P-1 (No. 2), 28 atoms in the conventional cell
Cell: a = 6.340 Å, b = 6.340 Å, c = 6.350 Å, α = 71.56 °, β = 71.44 °, γ = 71.90 °
Li ×2; neighbours 6 O at 2.02–2.14 Å
Li ×2; neighbours 6 O at 1.98–2.18 Å
Li ×2; neighbours 6 O at 2.03–2.16 Å
Li ×1; neighbours 6 O at 2.07–2.09 Å
Li ×1; neighbours 6 O at 2.02 Å
Mn ×2; neighbours 6 O at 1.84–1.98 Å
Co ×2; neighbours 6 O at 1.88–1.95 Å
Co ×2; neighbours 6 O at 1.89–1.94 Å
O ×2; neighbours 1 Mn at 1.84 Å, 1 Co at 1.91 Å, 4 Li at 2.03–2.08 Å
O ×2; neighbours 1 Mn at 1.89 Å, 2 Co at 1.94–1.95 Å, 3 Li at 2.07–2.14 Å
O ×2; neighbours 1 Mn at 1.85 Å, 1 Co at 1.92 Å, 4 Li at 2.03–2.09 Å
O ×2; neighbours 2 Co at 1.88 Å, 4 Li at 1.98–2.04 Å
O ×2; neighbours 2 Co at 1.93 Å, 1 Mn at 1.94 Å, 3 Li at 2.06–2.10 Å
O ×2; neighbours 2 Mn at 1.93–1.98 Å, 1 Co at 1.93 Å, 3 Li at 2.09–2.16 Å
O ×2; neighbours 3 Co at 1.89–1.92 Å, 3 Li at 2.08–2.18 Å
Volume 111.6 Å³ per formula unit, formation energy -27.05 eV per formula unit

---

LiCo3MnO8
Space group R-3m (No. 166), 39 atoms in the conventional cell
Cell: a = 5.594 Å, c = 14.222 Å
Li ×3; neighbours 6 O at 2.12 Å
Mn ×3; neighbours 6 O at 1.90 Å
Co ×9; neighbours 6 O at 1.86–1.88 Å
O ×6; neighbours 3 Co at 1.86 Å
O ×18; neighbours 2 Co at 1.88 Å, 1 Mn at 1.90 Å, 1 Li at 2.12 Å
Volume 128.5 Å³ per formula unit, formation energy -18.13 eV per formula unit
Same arrangement of atoms: LiCo3FeO8, MgCo3NiO8, LiTi3VO8, MgCo3FeO8